Relaxed crystal structures (computed, from a machine-learned potential, ±3 kJ/mol per atom)

### SmPS
Space group Pnma (No. 62), 24 atoms in the conventional cell
Cell: a = 5.452 Å, b = 5.394 Å, c = 16.698 Å
Sm ×4 at 0.4836 0.7500 0.3624; neighbours 5 S at 2.80–2.90 Å, 4 P at 3.12–3.14 Å
Sm ×4 at 0.0163 0.7500 0.6478; neighbours 5 S at 2.77–2.84 Å, 4 P at 2.92–3.13 Å
P ×8 at 0.2988 0.9599 0.9971; neighbours 2 P at 2.24–2.26 Å, 4 Sm at 2.92–3.14 Å
S ×4 at 0.4847 0.7500 0.1886; neighbours 5 Sm at 2.78–2.90 Å
S ×4 at 0.0126 0.7500 0.8181; neighbours 5 Sm at 2.77–2.84 Å
Volume 61.4 Å³ per formula unit, formation energy -525 kJ/mol

### Tl2SmP2S7
Space group C2/c (No. 15), 96 atoms in the conventional cell
Cell: a = 22.684 Å, b = 6.660 Å, c = 18.595 Å, β = 122.30 °
Sm ×8 at 0.8474 0.0435 0.7664; neighbours 8 S at 2.84–3.28 Å
Tl ×8 at 0.8176 0.9987 0.9735; neighbours 5 S at 3.12–3.41 Å
Tl ×8 at 0.5101 0.0331 0.8784; neighbours 9 S at 3.19–3.53 Å
P ×8 at 0.8342 0.5016 0.8653; neighbours 4 S at 2.02–2.06 Å
P ×8 at 0.4513 0.5292 0.6880; neighbours 3 S at 2.00–2.02 Å, 1 P at 2.18 Å
S ×8 at 0.4825 0.5279 0.6057; neighbours 1 P at 2.00 Å, 3 Tl at 3.20–3.37 Å, 1 Sm at 3.28 Å
S ×8 at 0.9009 0.2665 0.9207; neighbours 1 P at 2.03 Å, 1 Sm at 2.86 Å, 3 Tl at 3.12–3.46 Å
S ×8 at 0.3993 0.7791 0.6851; neighbours 1 P at 2.02 Å, 1 Sm at 2.84 Å, 2 Tl at 3.33–3.53 Å
S ×8 at 0.7791 0.4455 0.7367; neighbours 1 P at 2.06 Å, 2 Sm at 2.91–2.99 Å, 1 Tl at 3.32 Å
S ×8 at 0.7334 0.0181 0.5954; neighbours 1 P at 2.02 Å, 1 Sm at 2.84 Å, 1 Tl at 3.41 Å
S ×8 at 0.6054 0.2523 0.6011; neighbours 1 P at 2.04 Å, 1 Sm at 2.86 Å, 2 Tl at 3.19 Å
S ×8 at 0.6012 0.2830 0.8125; neighbours 1 P at 2.02 Å, 1 Sm at 2.89 Å, 2 Tl at 3.36–3.49 Å
Volume 296.8 Å³ per formula unit, formation energy -994 kJ/mol

### SnPS3
Space group P2_1/c (No. 14), 20 atoms in the conventional cell
Cell: a = 6.502 Å, b = 7.384 Å, c = 11.258 Å, β = 123.88 °
Sn ×4 at 0.2612 0.6357 0.2192; neighbours 8 S at 2.74–3.42 Å
P ×4 at 0.6250 0.6093 0.0690; neighbours 3 S at 2.02–2.04 Å, 1 P at 2.20 Å
S ×4 at 0.8630 0.5028 0.2646; neighbours 1 P at 2.02 Å, 2 Sn at 2.86–3.07 Å
S ×4 at 0.7946 0.6926 0.9711; neighbours 1 P at 2.04 Å, 3 Sn at 2.78–3.27 Å
S ×4 at 0.3991 0.8064 0.0575; neighbours 1 P at 2.02 Å, 3 Sn at 2.74–3.42 Å
Volume 112.2 Å³ per formula unit, formation energy -207 kJ/mol